## Relaxed crystal structures (calculated, machine-learned potential, ±0.05 eV per atom)

Er4Pt
Space group Fd-3m (No. 227), 40 atoms in the conventional cell, origin choice 2
Cell: a = 10.778 Å
Er ×32 at 0.7648 0.7648 0.2648
Pt ×8 at 0.3750 0.3750 0.8750
Volume 156.5 Å³ per formula unit, formation energy 0.12 eV per formula unit

ZnSn2O5
Space group Cmcm (No. 63), 32 atoms in the conventional cell
Cell: a = 3.900 Å, b = 10.273 Å, c = 10.246 Å
Zn ×4 at 0.5000 0.3173 0.7500
Sn ×8 at 0.0000 0.1364 0.5669
O ×4 at 0.5000 0.2766 0.2500
O ×8 at 0.0000 0.3076 0.0596
O ×8 at 0.5000 0.4489 0.6130
Volume 102.6 Å³ per formula unit, formation energy -14.94 eV per formula unit

Li2CrVO4
Space group P2/c (No. 13), 16 atoms in the conventional cell
Cell: a = 5.068 Å, b = 5.810 Å, c = 5.020 Å, β = 109.15 °
Li ×2 at 0.5000 0.1294 0.2500
Li ×2 at 0.5000 0.6215 0.2500
V ×2 at 0.0000 0.8753 0.2500
Cr ×2 at 0.0000 0.3754 0.2500
O ×4 at 0.7697 0.1273 0.0080
O ×4 at 0.7726 0.6228 0.0062
Volume 69.8 Å³ per formula unit, formation energy -19.70 eV per formula unit

* * *

## Relaxed crystal structure (±0.03 eV/atom)

### Cu3MoSO9
Space group Pnma (No. 62), 56 atoms in the conventional cell
Cell: a = 7.382 Å, b = 6.835 Å, c = 13.354 Å
Cu ×4 at 0.8312 0.7500 0.0469; neighbours 6 O at 1.91–2.29 Å
Cu ×4 at 0.1533 0.7500 0.6682; neighbours 4 O at 1.91–1.95 Å
Cu ×4 at 0.0000 0.0000 0.5000; neighbours 6 O at 1.91–2.44 Å
Mo ×4 at 0.2451 0.7500 0.1979; neighbours 4 O at 1.74–1.78 Å
S ×4 at 0.1740 0.7500 0.9091; neighbours 4 O at 1.47 Å
O ×4 at 0.1050 0.7500 0.5276; neighbours 4 Cu at 1.91–1.94 Å
O ×8 at 0.1320 0.4662 0.6669; neighbours 1 Mo at 1.78 Å, 2 Cu at 1.95–2.44 Å
O ×4 at 0.1929 0.7500 0.3248; neighbours 1 Mo at 1.74 Å, 1 Cu at 1.99 Å
O ×4 at 0.2394 0.7500 0.8055; neighbours 1 S at 1.47 Å, 1 Cu at 1.94 Å
O ×4 at 0.0394 0.7500 0.1321; neighbours 1 Mo at 1.75 Å, 1 Cu at 1.91 Å
O ×4 at 0.4748 0.7500 0.5860; neighbours 1 S at 1.47 Å, 1 Cu at 2.07 Å
O ×8 at 0.2441 0.9250 0.9610; neighbours 1 S at 1.48 Å, 2 Cu at 2.03–2.29 Å
Volume 168.5 Å³ per formula unit, formation energy -1.384 eV/atom